Relaxed crystal structure (calculated, machine-learned potential, ±0.7 kcal/mol per atom)

### LiMgSO4F
Space group P-1 (No. 2), 16 atoms in the conventional cell
Cell: a = 5.041 Å, b = 6.005 Å, c = 7.048 Å, α = 113.01 °, β = 92.22 °, γ = 107.24 °
Li ×2 at 0.5564 0.2232 0.2086; neighbours 2 F at 1.96–2.11 Å, 4 O at 2.05–2.46 Å
Mg ×1 at 0.0000 0.0000 0.0000; neighbours 2 F at 1.96 Å, 4 O at 2.01–2.12 Å
Mg ×1 at 0.0000 0.5000 0.0000; neighbours 2 F at 2.01 Å, 4 O at 2.09–2.12 Å
S ×2 at 0.9145 0.8224 0.5108; neighbours 3 O at 1.43–1.46 Å, 1 S at 2.12 Å
O ×2 at 0.6274 0.7898 0.5386; neighbours 1 S at 1.43 Å, 1 Li at 2.06 Å
O ×2 at 0.2853 0.3528 0.0899; neighbours 2 Mg at 2.01–2.09 Å, 1 Li at 2.05 Å
O ×2 at 0.0522 0.3675 0.6824; neighbours 1 S at 1.45 Å, 1 Mg at 2.12 Å, 1 Li at 2.46 Å
O ×2 at 0.0991 0.8641 0.6955; neighbours 1 S at 1.46 Å, 1 Li at 2.12 Å, 1 Mg at 2.12 Å
F ×2 at 0.2728 0.8438 0.0443; neighbours 2 Mg at 1.96–2.01 Å, 2 Li at 1.96–2.11 Å
Volume 92.3 Å³ per formula unit, formation energy -375 kcal/mol


Relaxed crystal structures (±3 kJ/mol per atom)

LiMgSO4F
Space group P-1 (No. 2), 16 atoms in the conventional cell
Cell: a = 5.123 Å, b = 5.370 Å, c = 7.067 Å, α = 106.66 °, β = 107.66 °, γ = 97.80 °
Li ×2 at 0.2349 0.8630 0.7188
Mg ×1 at 0.5000 0.5000 0.0000
Mg ×1 at 0.5000 0.5000 0.5000
S ×2 at 0.1720 0.8635 0.2497
O ×2 at 0.3895 0.8471 0.1525
O ×2 at 0.1782 0.1462 0.3538
O ×2 at 0.2284 0.7316 0.4091
O ×2 at 0.8907 0.7409 0.0883
F ×2 at 0.3894 0.5822 0.7435
Volume 86.1 Å³ per formula unit, formation energy -1946 kJ/mol

---

Li2MnF5
Space group Cmcm (No. 63), 32 atoms in the conventional cell
Cell: a = 4.013 Å, b = 9.670 Å, c = 9.495 Å
Li ×8 at 0.5000 0.3765 0.9218
Mn ×4 at 0.5000 0.2957 0.2500
F ×8 at 0.5000 0.4315 0.1150
F ×8 at 0.0000 0.3320 0.8978
F ×4 at 0.5000 0.2525 0.7500
Volume 92.1 Å³ per formula unit, formation energy -2290 kJ/mol

---

LiMnF4
Space group C2/c (No. 15), 24 atoms in the conventional cell
Cell: a = 11.366 Å, b = 5.130 Å, c = 5.394 Å, β = 91.81 °
Li ×4 at 0.0000 0.0328 0.2500
Mn ×4 at 0.7500 0.7500 0.5000
F ×8 at 0.9031 0.1274 0.9780
F ×8 at 0.7955 0.5777 0.7856
Volume 78.6 Å³ per formula unit, formation energy -1675 kJ/mol

---

Li2MnF4
Space group Pnma (No. 62), 28 atoms in the conventional cell
Cell: a = 9.182 Å, b = 2.906 Å, c = 10.033 Å
Li ×4 at 0.5775 0.7500 0.8925
Li ×4 at 0.5584 0.7500 0.3808
Mn ×4 at 0.7522 0.7500 0.1549
F ×4 at 0.5540 0.2500 0.7778
F ×4 at 0.6012 0.7500 0.5646
F ×4 at 0.6235 0.2500 0.0432
F ×4 at 0.6954 0.2500 0.3086
Volume 66.9 Å³ per formula unit, formation energy -2056 kJ/mol

---

LiMnF3
Space group R-3c (No. 167), 90 atoms in the conventional cell
Cell: a = 5.826 Å, c = 34.151 Å
Li ×18 at 0.3113 0.0000 0.7500
Mn ×6 at 0.6667 0.3333 0.8333
Mn ×12 at 0.0000 0.0000 0.8442
F ×36 at 0.3235 0.0200 0.8078
F ×12 at 0.6667 0.3333 0.7414
F ×6 at 0.0000 0.0000 0.7500
Volume 55.8 Å³ per formula unit, formation energy -1455 kJ/mol
Same arrangement of atoms: LiFeF3

---

Li2Mn7F16
Space group R-3 (No. 148), 75 atoms in the conventional cell
Cell: a = 6.379 Å, c = 25.675 Å
Li ×6 at 0.6667 0.3333 0.6581
Mn ×3 at 0.6667 0.3333 0.3333
Mn ×18 at 0.7078 0.6697 0.5559
F ×6 at 0.6667 0.3333 0.5556
F ×18 at 0.5613 0.5588 0.6287
F ×18 at 0.7031 0.6385 0.4691
F ×6 at 0.0000 0.0000 0.4053
Volume 301.6 Å³ per formula unit, formation energy -7129 kJ/mol